Relaxed crystal structures (calculated, from a machine-learned potential, ±0.05 eV per atom)

### Nd26Co10Ga7
Space group P4/mbm (No. 127), 86 atoms in the conventional cell
Cell: a = 11.736 Å, c = 14.998 Å
Nd ×16 at 0.0712 0.2080 0.8809; neighbours 4 Co at 2.89–3.47 Å, 2 Ga at 3.14–3.18 Å, 9 Nd at 3.43–3.66 Å
Nd ×16 at 0.2062 0.0793 0.6850; neighbours 3 Co at 2.67–3.01 Å, 3 Ga at 3.07–3.35 Å, 10 Nd at 3.40–4.89 Å
Nd ×8 at 0.0878 0.2132 0.5000; neighbours 2 Co at 2.98 Å, 4 Ga at 3.15–3.56 Å, 11 Nd at 3.30–4.89 Å
Nd ×4 at 0.8369 0.3369 0.0000; neighbours 5 Co at 2.80–4.03 Å, 10 Nd at 3.58–3.63 Å
Nd ×4 at 0.5000 0.0000 0.6194; neighbours 4 Ga at 3.03–3.08 Å, 10 Nd at 3.36–3.95 Å
Nd ×4 at 0.5000 0.0000 0.8435; neighbours 4 Co at 2.82–3.28 Å, 12 Nd at 3.36–4.70 Å, 2 Ga at 3.39 Å
Ga ×8 at 0.6639 0.1639 0.7085; neighbours 1 Co at 2.83 Å, 10 Nd at 3.03–3.56 Å
Ga ×4 at 0.8489 0.3489 0.5000; neighbours 10 Nd at 3.08–3.35 Å
Ga ×2 at 0.0000 0.0000 0.0000; neighbours 8 Nd at 3.14 Å
Co ×8 at 0.8036 0.3036 0.8168; neighbours 8 Nd at 2.67–3.47 Å, 1 Ga at 2.83 Å
Co ×4 at 0.5941 0.0941 0.0000; neighbours 9 Nd at 2.82–4.03 Å, 1 Co at 3.12 Å
Co ×4 at 0.0000 0.0000 0.5835; neighbours 2 Co at 2.50–2.90 Å, 8 Nd at 2.98–3.01 Å
Co ×4 at 0.0000 0.0000 0.7769; neighbours 1 Co at 2.90 Å, 8 Nd at 2.94–3.02 Å
Volume 1032.8 Å³ per formula unit, formation energy -13.21 eV per formula unit

### LiCu2BiO4
Space group P4/nmm (No. 129), 16 atoms in the conventional cell, origin choice 2
Cell: a = 6.755 Å, c = 4.345 Å
Li ×2 at 0.2500 0.7500 0.5000; neighbours 4 O at 1.96 Å
Cu ×4 at 0.5000 0.0000 0.0000; neighbours 4 O at 1.94 Å
Bi ×2 at 0.2500 0.2500 0.4673; neighbours 4 O at 2.15 Å
O ×8 at 0.4757 0.7500 0.7831; neighbours 2 Cu at 1.94 Å, 1 Li at 1.96 Å, 1 Bi at 2.15 Å
Volume 99.1 Å³ per formula unit, formation energy -9.54 eV per formula unit
Same arrangement of atoms: LiPd2BiO4

### CeSmO2
Space group R-3m (No. 166), 12 atoms in the conventional cell
Cell: a = 3.488 Å, c = 17.417 Å
Ce ×3 at 0.3333 0.6667 0.6667; neighbours 6 O at 2.55 Å
Sm ×3 at 0.0000 0.0000 0.5000; neighbours 6 O at 2.42 Å
O ×6 at 0.3333 0.6667 0.4233; neighbours 3 Sm at 2.42 Å, 3 Ce at 2.55 Å
Volume 61.2 Å³ per formula unit, formation energy -12.51 eV per formula unit
Same arrangement of atoms: NaBiSe2, NaCeS2, MnSnTe2, In2AsTe

### La2Cu3Ga5
Space group P-4m2 (No. 115), 10 atoms in the conventional cell
Cell: a = 4.263 Å, c = 10.210 Å
La ×2 at 0.5000 0.0000 0.2448; neighbours 12 Ga at 3.25–3.99 Å, 6 Cu at 3.28–3.37 Å, 4 La at 4.26 Å
Ga ×2 at 0.0000 0.5000 0.3644; neighbours 3 Ga at 2.52–2.54 Å, 2 Cu at 2.54 Å, 5 La at 3.25–3.99 Å
Ga ×2 at 0.5000 0.0000 0.8823; neighbours 4 Cu at 2.45 Å, 1 Ga at 2.52 Å, 5 La at 3.28–3.70 Å
Ga ×1 at 0.5000 0.5000 0.5000; neighbours 4 Ga at 2.54 Å, 4 Cu at 3.01 Å, 4 La at 3.37 Å
Cu ×1 at 0.0000 0.0000 0.0000; neighbours 4 Ga at 2.45 Å, 4 Cu at 3.01 Å, 4 La at 3.28 Å
Cu ×1 at 0.0000 0.0000 0.5000; neighbours 8 Ga at 2.54–3.01 Å, 4 La at 3.37 Å
Cu ×1 at 0.5000 0.5000 0.0000; neighbours 4 Ga at 2.45 Å, 4 Cu at 3.01 Å, 4 La at 3.28 Å
Volume 185.5 Å³ per formula unit, formation energy -5.53 eV per formula unit
Same arrangement of atoms: Pr2Cu3Ga5

### Pd5ZnP
Space group P4/mmm (No. 123), 7 atoms in the conventional cell
Cell: a = 3.866 Å, c = 6.742 Å
Zn ×1 at 0.0000 0.0000 0.0000; neighbours 12 Pd at 2.73–2.76 Å
P ×1 at 0.5000 0.5000 0.5000; neighbours 8 Pd at 2.39 Å
Pd ×4 at 0.5000 0.0000 0.2916; neighbours 2 P at 2.39 Å, 7 Pd at 2.73–2.81 Å, 2 Zn at 2.76 Å
Pd ×1 at 0.5000 0.5000 0.0000; neighbours 4 Zn at 2.73 Å, 8 Pd at 2.76 Å
Volume 100.8 Å³ per formula unit, formation energy -3.66 eV per formula unit
Same arrangement of atoms: Pd5GaAs, Pt5ZnP, Pd5InAs, MgPd5P

### KNa2LiMnFeTi2Si8O24
Space group Cc (No. 9), 160 atoms in the conventional cell
Cell: a = 16.435 Å, b = 12.433 Å, c = 9.992 Å, β = 115.83 °
K ×4 at 0.5017 0.9183 0.7481; neighbours 11 O at 2.77–3.47 Å
Na ×4 at 0.2614 0.2036 0.7970; neighbours 6 O at 2.36–2.82 Å
Na ×4 at 0.7351 0.1994 0.6904; neighbours 7 O at 2.42–2.93 Å
Li ×4 at 0.4969 0.4341 0.7438; neighbours 6 O at 2.05–2.19 Å
Ti ×4 at 0.9125 0.0534 0.8841; neighbours 6 O at 1.71–2.19 Å
Ti ×4 at 0.6586 0.3239 0.8982; neighbours 6 O at 1.71–2.18 Å
Mn ×4 at 0.0897 0.0597 0.6155; neighbours 6 O at 2.04–2.24 Å
Fe ×4 at 0.3385 0.3168 0.5948; neighbours 6 O at 1.97–2.22 Å
Si ×4 at 0.6440 0.9056 0.5561; neighbours 4 O at 1.59–1.63 Å
Si ×4 at 0.3543 0.9085 0.9387; neighbours 4 O at 1.61–1.63 Å
Si ×4 at 0.3943 0.6484 0.5818; neighbours 4 O at 1.61–1.66 Å
Si ×4 at 0.6059 0.6536 0.9203; neighbours 4 O at 1.58–1.66 Å
Si ×4 at 0.2714 0.9751 0.6093; neighbours 4 O at 1.60–1.63 Å
Si ×4 at 0.7304 0.9741 0.8880; neighbours 4 O at 1.61–1.63 Å
Si ×4 at 0.5230 0.2278 0.5868; neighbours 4 O at 1.61–1.65 Å
Si ×4 at 0.4758 0.2263 0.9140; neighbours 4 O at 1.58–1.66 Å
O ×4 at 0.3935 0.2104 0.7558; neighbours 1 Si at 1.58 Å, 1 Fe at 1.97 Å, 1 Na at 2.38 Å
O ×4 at 0.6051 0.2119 0.7511; neighbours 1 Si at 1.62 Å, 1 Ti at 1.94 Å, 1 Na at 2.47 Å
O ×4 at 0.9499 0.0441 0.5710; neighbours 1 Si at 1.62 Å, 1 Li at 2.07 Å, 1 Ti at 2.08 Å, 1 Mn at 2.15 Å
O ×4 at 0.5418 0.5537 0.9218; neighbours 1 Si at 1.63 Å, 1 Ti at 1.99 Å, 1 Li at 2.19 Å, 1 Mn at 2.24 Å
O ×4 at 0.4587 0.3300 0.5665; neighbours 1 Si at 1.61 Å, 1 Li at 2.06 Å, 1 Fe at 2.12 Å, 1 Ti at 2.19 Å
O ×4 at 0.5450 0.3243 0.9264; neighbours 1 Si at 1.63 Å, 1 Ti at 2.01 Å, 1 Li at 2.14 Å, 1 Mn at 2.23 Å
O ×4 at 0.6603 0.9505 0.7185; neighbours 2 Si at 1.61–1.62 Å, 1 K at 2.78 Å
O ×4 at 0.3438 0.9504 0.7784; neighbours 2 Si at 1.62 Å, 1 K at 2.77 Å
O ×4 at 0.6132 0.6772 0.7710; neighbours 1 Si at 1.58 Å, 1 Mn at 2.04 Å, 1 Na at 2.36 Å, 1 K at 3.47 Å
O ×4 at 0.3904 0.6680 0.7385; neighbours 1 Si at 1.61 Å, 1 Ti at 1.95 Å, 1 Na at 2.42 Å
O ×4 at 0.7043 0.8032 0.5651; neighbours 1 Si at 1.59 Å, 1 Fe at 2.10 Å, 1 Ti at 2.18 Å, 1 Na at 2.43 Å
O ×4 at 0.2868 0.8098 0.9217; neighbours 1 Si at 1.61 Å, 1 Ti at 2.02 Å, 1 Fe at 2.22 Å, 1 Na at 2.50 Å
O ×4 at 0.4320 0.7554 0.5336; neighbours 2 Si at 1.63–1.66 Å, 1 K at 2.80 Å, 1 Na at 2.82 Å
O ×4 at 0.5739 0.7625 0.9773; neighbours 2 Si at 1.64 Å, 1 Na at 2.62 Å, 1 K at 2.83 Å
O ×4 at 0.4608 0.1190 0.5319; neighbours 2 Si at 1.62–1.64 Å, 2 K at 3.18–3.22 Å
O ×4 at 0.5360 0.1158 0.9719; neighbours 2 Si at 1.62–1.64 Å, 2 K at 3.08–3.20 Å
O ×4 at 0.2095 0.8678 0.5524; neighbours 2 Si at 1.62–1.66 Å, 1 Na at 2.44 Å
O ×4 at 0.7878 0.8646 0.9570; neighbours 2 Si at 1.63–1.66 Å, 2 Na at 2.48–2.93 Å
O ×4 at 0.3322 0.9881 0.5179; neighbours 2 Si at 1.63 Å, 1 K at 2.87 Å
O ×4 at 0.6677 0.9938 0.9742; neighbours 2 Si at 1.62 Å, 1 K at 2.84 Å
O ×4 at 0.2112 0.0803 0.5910; neighbours 1 Si at 1.60 Å, 1 Ti at 2.10 Å, 1 Mn at 2.13 Å, 1 Na at 2.41 Å
O ×4 at 0.7956 0.0749 0.9032; neighbours 1 Si at 1.61 Å, 1 Ti at 2.03 Å, 1 Fe at 2.19 Å, 1 Na at 2.46 Å
O ×4 at 0.8768 0.9499 0.7584; neighbours 1 Ti at 1.71 Å, 1 Li at 2.05 Å, 1 Fe at 2.22 Å
O ×4 at 0.1303 0.9308 0.7782; neighbours 1 Ti at 1.71 Å, 1 Li at 2.07 Å, 1 Mn at 2.17 Å
Volume 459.4 Å³ per formula unit, formation energy -118.76 eV per formula unit

Relaxed crystal structures (±0.05 eV/atom)

### SrCaSmBiO6
Space group Pnnn (No. 48), 40 atoms in the conventional cell
Cell: a = 8.365 Å, b = 8.386 Å, c = 8.400 Å
Sr ×2; neighbours 12 O at 2.84–3.11 Å
Sr ×2; neighbours 8 O at 2.49–2.94 Å
Ca ×2; neighbours 4 O at 2.33 Å
Ca ×2; neighbours 4 O at 2.36 Å
Sm ×4; neighbours 6 O at 2.25–2.29 Å
Bi ×4; neighbours 6 O at 2.07–2.09 Å
O ×8; neighbours 1 Bi at 2.09 Å, 1 Sm at 2.29 Å, 1 Ca at 2.33 Å, 1 Sr at 2.92 Å
O ×8; neighbours 1 Bi at 2.07 Å, 1 Sm at 2.25 Å, 2 Sr at 2.49–2.84 Å
O ×8; neighbours 1 Bi at 2.09 Å, 1 Sm at 2.28 Å, 1 Ca at 2.36 Å, 2 Sr at 2.94–3.11 Å
Volume 147.3 Å³ per formula unit, formation energy -2.624 eV/atom

---

### SiH8
Space group I-4m2 (No. 119), 18 atoms in the conventional cell
Cell: a = 5.462 Å, c = 7.472 Å
Si ×2; neighbours 4 H at 1.48 Å
H ×4; neighbours 1 H at 0.74 Å
H ×4; neighbours 1 H at 0.74 Å
H ×8; neighbours 1 Si at 1.48 Å
Volume 111.5 Å³ per formula unit, formation energy -0.003 eV/atom

---

### KMnCl3
Space group Pnma (No. 62), 20 atoms in the conventional cell
Cell: a = 8.716 Å, b = 3.845 Å, c = 14.214 Å
K ×4; neighbours 9 Cl at 3.15–3.76 Å
Mn ×4; neighbours 6 Cl at 2.42–2.61 Å
Cl ×4; neighbours 3 Mn at 2.56–2.61 Å, 2 K at 3.25–3.76 Å
Cl ×4; neighbours 2 Mn at 2.55 Å, 3 K at 3.21–3.33 Å
Cl ×4; neighbours 1 Mn at 2.42 Å, 4 K at 3.15 Å
Volume 119.1 Å³ per formula unit, formation energy -1.970 eV/atom

---

### ErRhIn5
Space group P4/mmm (No. 123), 7 atoms in the conventional cell
Cell: a = 4.551 Å, c = 7.343 Å
Er ×1; neighbours 12 In at 3.16–3.22 Å, 2 Rh at 3.67 Å, 4 Er at 4.55 Å
In ×4; neighbours 2 Rh at 2.71 Å, 7 In at 2.95–3.22 Å, 2 Er at 3.16 Å
In ×1; neighbours 8 In at 3.16 Å, 4 Er at 3.22 Å
Rh ×1; neighbours 8 In at 2.71 Å, 2 Er at 3.67 Å
Volume 152.1 Å³ per formula unit, formation energy -0.538 eV/atom

---

### LaNdZr2O7
Space group Imma (No. 74), 44 atoms in the conventional cell
Cell: a = 7.562 Å, b = 7.567 Å, c = 10.699 Å
La ×4; neighbours 8 O at 2.35–2.60 Å
Nd ×4; neighbours 8 O at 2.28–2.60 Å
Zr ×4; neighbours 6 O at 2.09 Å
Zr ×4; neighbours 6 O at 2.09 Å
O ×4; neighbours 2 Nd at 2.28 Å, 2 La at 2.35 Å
O ×4; neighbours 2 Zr at 2.09 Å, 2 Nd at 2.60 Å
O ×4; neighbours 2 Zr at 2.09 Å, 2 La at 2.60 Å
O ×16; neighbours 2 Zr at 2.09 Å, 1 Nd at 2.59 Å, 1 La at 2.60 Å
Volume 153.0 Å³ per formula unit, formation energy -3.845 eV/atom

---

### LiCrCO4
Space group Pnma (No. 62), 28 atoms in the conventional cell
Cell: a = 9.135 Å, b = 3.021 Å, c = 9.182 Å
Li ×4; neighbours 6 O at 1.96–2.28 Å
Cr ×4; neighbours 6 O at 1.93–2.07 Å
C ×4; neighbours 3 O at 1.23–1.34 Å
O ×4; neighbours 1 C at 1.34 Å, 2 Cr at 2.07 Å, 1 Li at 2.28 Å
O ×4; neighbours 3 Cr at 1.93 Å, 1 Li at 1.96 Å
O ×4; neighbours 1 C at 1.29 Å, 1 Cr at 2.05 Å, 2 Li at 2.19 Å
O ×4; neighbours 1 C at 1.23 Å, 2 Li at 2.00 Å
Volume 63.3 Å³ per formula unit, formation energy -2.050 eV/atom